Relaxed crystal structure (calculated, ±0.03 eV/atom)

### ZnLa2Mn3O9
Space group Pna2_1 (No. 33), 60 atoms in the conventional cell
Cell: a = 16.250 Å, b = 5.364 Å, c = 7.751 Å
La ×4 at 0.0040 0.5077 0.7536; neighbours 12 O at 2.41–3.05 Å
La ×4 at 0.6723 0.4614 0.7457; neighbours 12 O at 2.39–3.27 Å
Mn ×4 at 0.3332 0.0236 0.5027; neighbours 6 O at 1.86–1.99 Å
Mn ×4 at 0.9991 0.0015 0.5021; neighbours 6 O at 1.88–2.10 Å
Mn ×4 at 0.6663 0.9715 0.4927; neighbours 6 O at 1.87–2.13 Å
Zn ×4 at 0.3061 0.5424 0.7463; neighbours 4 O at 1.97–2.32 Å
O ×4 at 0.4036 0.7564 0.4635; neighbours 2 Mn at 1.86–2.10 Å, 3 La at 2.40–3.05 Å
O ×4 at 0.0699 0.7266 0.4755; neighbours 2 Mn at 1.88–1.90 Å, 3 La at 2.45–3.16 Å
O ×4 at 0.7323 0.6677 0.4462; neighbours 2 Mn at 1.98 Å, 1 Zn at 2.02 Å, 2 La at 2.70–2.75 Å
O ×4 at 0.2331 0.8275 0.0516; neighbours 2 Mn at 1.99–2.01 Å, 1 Zn at 2.00 Å, 2 La at 2.65–2.81 Å
O ×4 at 0.9057 0.7390 0.0312; neighbours 2 Mn at 1.87–2.09 Å, 3 La at 2.41–2.95 Å
O ×4 at 0.5723 0.7823 0.0359; neighbours 2 Mn at 1.87–1.92 Å, 3 La at 2.42–3.27 Å
O ×4 at 0.1644 0.5941 0.7634; neighbours 2 Mn at 1.89–2.13 Å, 1 Zn at 2.32 Å, 3 La at 2.39–2.99 Å
O ×4 at 0.8241 0.5949 0.7371; neighbours 2 Mn at 1.93–2.09 Å, 1 Zn at 1.97 Å, 2 La at 2.57–2.96 Å
O ×4 at 0.5110 0.5429 0.7525; neighbours 2 Mn at 1.95 Å, 3 La at 2.41–2.96 Å
Volume 168.9 Å³ per formula unit, formation energy -2.573 eV/atom


Relaxed crystal structures (±5 kJ/mol per atom)

### La6MnSb15
Space group Imm2 (No. 44), 44 atoms in the conventional cell
Cell: a = 4.269 Å, b = 19.703 Å, c = 15.339 Å
La ×4 at 0.0000 0.6344 0.0514; neighbours 9 Sb at 3.26–3.47 Å, 1 Mn at 3.42 Å, 4 La at 4.24–4.27 Å
La ×4 at 0.0000 0.3663 0.7743; neighbours 9 Sb at 3.27–3.39 Å, 4 La at 4.25–4.30 Å
La ×4 at 0.5000 0.3220 0.4159; neighbours 10 Sb at 3.25–3.81 Å, 4 La at 4.24–4.30 Å
Mn ×2 at 0.0000 0.5000 0.1926; neighbours 6 Sb at 2.65–2.88 Å, 2 La at 3.42 Å
Sb ×2 at 0.5000 0.5000 0.3187; neighbours 2 Mn at 2.88 Å, 5 Sb at 2.90–3.24 Å, 2 La at 3.81 Å
Sb ×2 at 0.5000 0.5000 0.5079; neighbours 5 Sb at 2.90–3.07 Å, 2 La at 3.78 Å
Sb ×4 at 0.5000 0.3006 0.6267; neighbours 4 Sb at 3.02–3.04 Å, 4 La at 3.26–3.47 Å
Sb ×4 at 0.5000 0.7052 0.1971; neighbours 4 Sb at 2.97–3.04 Å, 4 La at 3.39 Å
Sb ×4 at 0.0000 0.6188 0.2733; neighbours 1 Mn at 2.65 Å, 4 Sb at 2.97–3.24 Å, 3 La at 3.27–3.42 Å
Sb ×4 at 0.0000 0.3958 0.5595; neighbours 4 Sb at 3.02–3.07 Å, 3 La at 3.35–3.40 Å
Sb ×2 at 0.5000 0.5000 0.0766; neighbours 2 Mn at 2.78 Å, 4 La at 3.42 Å
Sb ×2 at 0.5000 0.5000 0.7710; neighbours 2 Sb at 2.99 Å, 4 La at 3.39 Å
Sb ×4 at 0.0000 0.1979 0.4132; neighbours 6 La at 3.25–3.27 Å
Sb ×2 at 0.0000 0.5000 0.9075; neighbours 2 Sb at 2.99 Å, 4 La at 3.33–3.45 Å
Volume 645.0 Å³ per formula unit, formation energy -1808 kJ/mol

---

### LaMnSi2
Space group Cmcm (No. 63), 16 atoms in the conventional cell
Cell: a = 4.158 Å, b = 17.694 Å, c = 4.043 Å
La ×4 at 0.5000 0.3993 0.7500; neighbours 11 Si at 3.12–3.94 Å, 4 Mn at 3.32–3.37 Å, 6 La at 4.04–4.16 Å
Mn ×4 at 0.5000 0.2504 0.2500; neighbours 4 Si at 2.40–2.45 Å, 4 Mn at 2.90 Å, 4 La at 3.32–3.37 Å
Si ×4 at 0.5000 0.1768 0.7500; neighbours 4 Mn at 2.40–2.45 Å, 1 Si at 2.49 Å, 5 La at 3.20–3.94 Å
Si ×4 at 0.0000 0.4641 0.2500; neighbours 3 Si at 2.39–2.49 Å, 6 La at 3.12–3.19 Å
Volume 74.3 Å³ per formula unit, formation energy -246 kJ/mol